## Relaxed crystal structures (calculated, from a machine-learned potential, ±0.03 eV/atom)

### Na4MgNi5O10
Space group P1 (No. 1), 20 atoms in the conventional cell
Cell: a = 6.125 Å, b = 6.787 Å, c = 6.872 Å, α = 111.88 °, β = 94.05 °, γ = 113.22 °
Na ×1 at 0.1495 0.3567 0.3687; neighbours 6 O at 2.21–2.75 Å
Na ×1 at 0.4964 0.8333 0.7933; neighbours 5 O at 2.33–2.66 Å
Na ×1 at 0.5206 0.1808 0.2034; neighbours 5 O at 2.26–2.82 Å
Na ×1 at 0.9274 0.6609 0.5853; neighbours 5 O at 2.19–2.44 Å
Mg ×1 at 0.6329 0.4012 0.7448; neighbours 4 O at 1.94–2.01 Å
Ni ×1 at 0.7034 0.9076 0.4032; neighbours 5 O at 1.87–2.32 Å
Ni ×1 at 0.1297 0.7126 0.1855; neighbours 5 O at 1.87–2.09 Å
Ni ×1 at 0.9836 0.3241 0.7832; neighbours 5 O at 1.83–2.06 Å
Ni ×1 at 0.2322 0.0647 0.5960; neighbours 5 O at 1.84–2.02 Å
Ni ×1 at 0.4301 0.4817 0.0488; neighbours 5 O at 1.91–2.23 Å
O ×1 at 0.9080 0.0052 0.6736; neighbours 3 Ni at 1.85–2.02 Å, 2 Na at 2.24–2.66 Å
O ×1 at 0.0958 0.3994 0.0676; neighbours 3 Ni at 1.83–1.93 Å, 1 Na at 2.21 Å
O ×1 at 0.3151 0.4042 0.7030; neighbours 1 Mg at 1.96 Å, 3 Ni at 1.97–2.23 Å, 2 Na at 2.30–2.47 Å
O ×1 at 0.4873 0.8184 0.1453; neighbours 3 Ni at 1.87–2.09 Å, 2 Na at 2.26–2.46 Å
O ×1 at 0.2584 0.7855 0.4723; neighbours 2 Ni at 1.84–1.87 Å, 3 Na at 2.19–2.51 Å
O ×1 at 0.7767 0.2443 0.5166; neighbours 2 Ni at 1.91–1.96 Å, 1 Mg at 2.01 Å, 3 Na at 2.36–2.52 Å
O ×1 at 0.4570 0.1790 0.8652; neighbours 2 Ni at 1.91–2.05 Å, 1 Mg at 1.97 Å, 2 Na at 2.32 Å
O ×1 at 0.6169 0.5886 0.3349; neighbours 2 Ni at 1.87–1.91 Å, 3 Na at 2.23–2.75 Å
O ×1 at 0.9742 0.6188 0.8979; neighbours 2 Ni at 1.88 Å, 1 Mg at 1.94 Å, 1 Na at 2.28 Å
O ×1 at 0.0778 0.9810 0.3151; neighbours 3 Ni at 1.86–2.32 Å, 2 Na at 2.29–2.82 Å
Volume 235.5 Å³ per formula unit, formation energy -1.297 eV/atom

### NaMgNiO2
Space group R3m (No. 160), 15 atoms in the conventional cell
Cell: a = 3.084 Å, c = 21.769 Å
Na ×3 at 0.6667 0.3333 0.2672; neighbours 6 O at 2.37–2.43 Å
Mg ×3 at 0.3333 0.6667 0.3782; neighbours 3 O at 1.94 Å
Ni ×3 at 0.0000 0.0000 0.1587; neighbours 3 O at 1.95 Å
O ×3 at 0.3333 0.6667 0.1952; neighbours 3 Ni at 1.95 Å, 3 Na at 2.37 Å
O ×3 at 0.0000 0.0000 0.3428; neighbours 3 Mg at 1.94 Å, 3 Na at 2.43 Å
Volume 59.8 Å³ per formula unit, formation energy -1.599 eV/atom

### Na2MgNi5O10
Space group P1 (No. 1), 18 atoms in the conventional cell
Cell: a = 4.971 Å, b = 6.049 Å, c = 6.686 Å, α = 107.41 °, β = 97.57 °, γ = 104.96 °
Na ×1 at 0.0264 0.5300 0.0427; neighbours 6 O at 2.24–2.31 Å
Na ×1 at 0.5986 0.6943 0.2056; neighbours 6 O at 2.24–2.30 Å
Mg ×1 at 0.7966 0.1122 0.6278; neighbours 6 O at 2.08–2.26 Å
Ni ×1 at 0.0089 0.0169 0.0262; neighbours 6 O at 1.85–1.95 Å
Ni ×1 at 0.4098 0.8237 0.8185; neighbours 6 O at 2.00–2.13 Å
Ni ×1 at 0.8103 0.6161 0.6273; neighbours 6 O at 1.86–1.92 Å
Ni ×1 at 0.2090 0.4059 0.4368; neighbours 6 O at 1.87–2.10 Å
Ni ×1 at 0.6023 0.2093 0.2276; neighbours 6 O at 1.87–2.10 Å
O ×1 at 0.0759 0.9403 0.7452; neighbours 3 Ni at 1.89–2.02 Å, 1 Mg at 2.14 Å
O ×1 at 0.7429 0.7079 0.9030; neighbours 3 Ni at 1.85–2.03 Å, 2 Na at 2.25 Å
O ×1 at 0.0931 0.4745 0.6971; neighbours 3 Ni at 1.87–2.13 Å, 1 Mg at 2.18 Å, 1 Na at 2.31 Å
O ×1 at 0.5329 0.7448 0.5400; neighbours 3 Ni at 1.86–2.10 Å, 1 Mg at 2.12 Å, 1 Na at 2.24 Å
O ×1 at 0.7324 0.1445 0.9345; neighbours 3 Ni at 1.86–2.10 Å, 1 Mg at 2.08 Å, 1 Na at 2.25 Å
O ×1 at 0.3141 0.9081 0.1091; neighbours 3 Ni at 1.87–2.01 Å, 2 Na at 2.24–2.30 Å
O ×1 at 0.5353 0.3091 0.5353; neighbours 3 Ni at 1.87–2.06 Å, 1 Mg at 2.13 Å
O ×1 at 0.8900 0.5175 0.3532; neighbours 3 Ni at 1.88–1.96 Å, 2 Na at 2.28 Å
O ×1 at 0.2936 0.3263 0.1646; neighbours 3 Ni at 1.87–1.90 Å, 2 Na at 2.26 Å
O ×1 at 0.8917 0.0788 0.2998; neighbours 3 Ni at 1.89–2.04 Å, 1 Na at 2.25 Å, 1 Mg at 2.26 Å
Volume 180.5 Å³ per formula unit, formation energy -1.389 eV/atom

### Na6MgNi2O6
Space group P-1 (No. 2), 15 atoms in the conventional cell
Cell: a = 6.098 Å, b = 6.330 Å, c = 6.386 Å, α = 61.71 °, β = 88.93 °, γ = 89.60 °
Na ×2 at 0.2109 0.8799 0.6518; neighbours 4 O at 2.32–2.37 Å
Na ×2 at 0.1341 0.3494 0.6497; neighbours 4 O at 2.20–2.98 Å
Na ×2 at 0.2122 0.0715 0.1160; neighbours 4 O at 2.21–2.42 Å
Mg ×1 at 0.0000 0.5000 0.0000; neighbours 6 O at 2.06–2.20 Å
Ni ×2 at 0.3673 0.5147 0.1610; neighbours 4 O at 1.90–2.07 Å
O ×2 at 0.1392 0.7642 0.0552; neighbours 1 Ni at 1.97 Å, 1 Mg at 2.06 Å, 4 Na at 2.21–2.42 Å
O ×2 at 0.1441 0.2626 0.3464; neighbours 1 Ni at 2.00 Å, 1 Mg at 2.20 Å, 5 Na at 2.25–2.98 Å
O ×2 at 0.3222 0.4740 0.8619; neighbours 2 Ni at 1.90–2.07 Å, 1 Mg at 2.18 Å, 3 Na at 2.20–2.37 Å
Volume 217.0 Å³ per formula unit, formation energy -1.462 eV/atom

### NaMgNiO2
Space group P2/m (No. 10), 5 atoms in the conventional cell
Cell: a = 5.218 Å, b = 2.973 Å, c = 5.465 Å, β = 110.63 °
Na ×1 at 0.5000 0.5000 0.0000; neighbours 4 O at 2.32 Å
Mg ×1 at 0.0000 0.5000 0.5000; neighbours 4 O at 2.01 Å
Ni ×1 at 0.5000 0.0000 0.5000; neighbours 2 O at 1.81 Å
O ×2 at 0.7388 0.0000 0.3277; neighbours 1 Ni at 1.81 Å, 2 Mg at 2.01 Å, 2 Na at 2.32 Å
Volume 79.3 Å³ per formula unit, formation energy -1.657 eV/atom

### Na4MgNi4O10
Space group P1 (No. 1), 19 atoms in the conventional cell
Cell: a = 5.017 Å, b = 6.052 Å, c = 6.894 Å, α = 106.98 °, β = 95.19 °, γ = 105.13 °
Na ×1 at 0.2014 0.3918 0.3913; neighbours 6 O at 2.17–2.26 Å
Na ×1 at 0.5643 0.7123 0.2189; neighbours 6 O at 2.21–2.48 Å
Na ×1 at 0.8409 0.0829 0.5676; neighbours 6 O at 2.20–2.41 Å
Na ×1 at 0.9989 0.5268 0.0372; neighbours 6 O at 2.25–2.47 Å
Mg ×1 at 0.4099 0.2931 0.7920; neighbours 6 O at 2.03–2.25 Å
Ni ×1 at 0.4023 0.7964 0.7997; neighbours 6 O at 1.86–1.91 Å
Ni ×1 at 0.9948 0.0043 0.9867; neighbours 6 O at 1.84–2.14 Å
Ni ×1 at 0.8003 0.5899 0.6071; neighbours 6 O at 1.84–2.07 Å
Ni ×1 at 0.5875 0.2013 0.1888; neighbours 6 O at 1.87–2.24 Å
O ×1 at 0.1121 0.9191 0.7254; neighbours 3 Ni at 1.89–2.07 Å, 1 Mg at 2.25 Å, 1 Na at 2.25 Å
O ×1 at 0.1174 0.4931 0.7168; neighbours 2 Ni at 1.90–1.99 Å, 1 Mg at 2.25 Å, 3 Na at 2.26–2.37 Å
O ×1 at 0.3053 0.8913 0.0657; neighbours 3 Ni at 1.90–1.95 Å, 2 Na at 2.27 Å
O ×1 at 0.3129 0.3215 0.0759; neighbours 2 Ni at 1.92–2.04 Å, 1 Mg at 2.03 Å, 3 Na at 2.24–2.29 Å
O ×1 at 0.5311 0.7303 0.5510; neighbours 2 Ni at 1.84–1.86 Å, 3 Na at 2.17–2.28 Å
O ×1 at 0.6793 0.6581 0.8694; neighbours 3 Ni at 1.89–2.14 Å, 1 Mg at 2.15 Å, 2 Na at 2.33–2.48 Å
O ×1 at 0.5472 0.2842 0.5219; neighbours 2 Ni at 1.84–2.24 Å, 1 Mg at 2.03 Å, 2 Na at 2.20 Å
O ×1 at 0.6800 0.1075 0.8897; neighbours 3 Ni at 1.91–2.10 Å, 1 Mg at 2.15 Å, 2 Na at 2.41–2.47 Å
O ×1 at 0.8421 0.5187 0.3317; neighbours 2 Ni at 1.86–1.92 Å, 3 Na at 2.19–2.26 Å
O ×1 at 0.8658 0.0574 0.2327; neighbours 2 Ni at 1.84–1.87 Å, 3 Na at 2.17–2.29 Å
Volume 190.1 Å³ per formula unit, formation energy -1.436 eV/atom